Relaxed crystal structures (calculated, ±0.05 eV/atom)

### RbH2I3O9
Space group P2_1/c (No. 14), 180 atoms in the conventional cell
Cell: a = 8.451 Å, b = 25.418 Å, c = 13.285 Å, β = 111.36 °
Rb ×4; neighbours 10 O at 2.87–3.61 Å
Rb ×4; neighbours 10 O at 2.91–3.43 Å
Rb ×4; neighbours 10 O at 2.84–3.41 Å
H ×4; neighbours 1 O at 0.99 Å
H ×4; neighbours 1 O at 1.01 Å
H ×4; neighbours 1 O at 0.99 Å
H ×4; neighbours 1 O at 1.01 Å
H ×4; neighbours 1 O at 0.98 Å
H ×4; neighbours 1 O at 0.98 Å
I ×4; neighbours 3 O at 1.80–1.82 Å
I ×4; neighbours 3 O at 1.78–1.86 Å
I ×4; neighbours 3 O at 1.80–1.83 Å
I ×4; neighbours 4 O at 1.79–2.29 Å
I ×4; neighbours 3 O at 1.77–1.96 Å
I ×4; neighbours 4 O at 1.78–2.28 Å
I ×4; neighbours 4 O at 1.79–2.43 Å
I ×4; neighbours 4 O at 1.77–2.32 Å
I ×4; neighbours 3 O at 1.79–1.92 Å
O ×4; neighbours 1 I at 1.80 Å, 1 Rb at 2.91 Å
O ×4; neighbours 1 I at 1.81 Å
O ×4; neighbours 2 I at 1.82–2.32 Å, 1 Rb at 2.98 Å
O ×4; neighbours 1 I at 1.78 Å, 2 Rb at 2.94–3.32 Å
O ×4; neighbours 2 I at 1.83–2.43 Å
O ×4; neighbours 2 I at 1.86–2.29 Å
O ×4; neighbours 1 I at 1.80 Å, 1 Rb at 2.97 Å
O ×4; neighbours 1 I at 1.80 Å, 1 Rb at 3.30 Å
O ×4; neighbours 2 I at 1.83–2.28 Å, 1 Rb at 2.98 Å
O ×4; neighbours 1 I at 1.79 Å, 1 Rb at 2.94 Å
O ×4; neighbours 1 I at 1.80 Å
O ×4; neighbours 2 I at 1.96 Å, 1 Rb at 2.87 Å
O ×4; neighbours 1 I at 1.77 Å, 2 Rb at 2.84–2.93 Å
O ×4; neighbours 1 I at 1.79 Å, 2 Rb at 3.03 Å
O ×4; neighbours 1 I at 1.78 Å, 2 Rb at 2.96–3.07 Å
O ×4; neighbours 1 I at 1.81 Å, 2 Rb at 3.09–3.43 Å
O ×4; neighbours 1 H at 0.99 Å, 1 I at 1.91 Å, 2 Rb at 2.92–3.41 Å
O ×4; neighbours 1 I at 1.79 Å, 1 Rb at 3.12 Å
O ×4; neighbours 1 I at 1.81 Å
O ×4; neighbours 1 H at 1.01 Å, 1 I at 1.92 Å, 1 Rb at 3.10 Å
O ×4; neighbours 1 I at 1.77 Å, 2 Rb at 2.88–3.02 Å
O ×4; neighbours 1 I at 1.81 Å, 2 Rb at 3.17–3.35 Å
O ×4; neighbours 1 H at 0.99 Å, 1 I at 1.91 Å, 2 Rb at 3.07–3.61 Å
O ×4; neighbours 1 I at 1.79 Å
O ×4; neighbours 1 I at 1.80 Å, 1 Rb at 3.07 Å
O ×4; neighbours 1 H at 1.01 Å, 1 I at 1.92 Å, 1 Rb at 3.03 Å
O ×4; neighbours 2 H at 0.98 Å, 1 Rb at 2.95 Å
Volume 221.5 Å³ per formula unit, formation energy -0.710 eV/atom

### ScH11I2O6
Space group P-1 (No. 2), 40 atoms in the conventional cell
Cell: a = 7.824 Å, b = 8.648 Å, c = 9.021 Å, α = 73.97 °, β = 64.58 °, γ = 77.13 °
Sc ×2; neighbours 7 O at 2.06–2.23 Å
H ×2; neighbours 1 O at 0.97 Å
H ×2; neighbours 1 O at 0.97 Å
H ×2; neighbours 1 O at 0.98 Å
H ×2; neighbours 1 O at 0.97 Å
H ×2; neighbours 1 O at 0.98 Å
H ×2; neighbours 1 O at 0.97 Å
H ×2; neighbours 1 O at 0.97 Å
H ×2; neighbours 1 O at 0.97 Å
H ×2; neighbours 1 O at 0.97 Å
H ×2; neighbours 1 O at 0.97 Å
H ×2; neighbours 1 O at 0.97 Å
I ×2
I ×2
O ×2; neighbours 1 H at 0.97 Å, 2 Sc at 2.06–2.08 Å
O ×2; neighbours 2 H at 0.97 Å, 1 Sc at 2.23 Å
O ×2; neighbours 2 H at 0.97 Å, 1 Sc at 2.18 Å
O ×2; neighbours 2 H at 0.97 Å, 1 Sc at 2.20 Å
O ×2; neighbours 2 H at 0.97 Å, 1 Sc at 2.20 Å
O ×2; neighbours 2 H at 0.97 Å, 1 Sc at 2.17 Å
Volume 263.0 Å³ per formula unit, formation energy -1.332 eV/atom

### ScH16I3O8
Space group P1 (No. 1), 112 atoms in the conventional cell
Cell: a = 7.811 Å, b = 14.126 Å, c = 14.460 Å, α = 71.18 °, β = 89.38 °, γ = 89.24 °
Sc: neighbours 7 O at 1.93–2.43 Å
H: neighbours 0 to 1 O at 0.97–1.00 Å, 0 to 1 H at 0.74 Å, 0 to 1 I at 1.62 Å
I: neighbours 0 to 1 H at 1.62 Å
O: neighbours 1 to 2 H at 0.97–1.00 Å, 0 to 1 Sc at 1.93–2.43 Å, 0 to 1 O at 1.45 Å
Volume 377.5 Å³ per formula unit, formation energy -0.996 eV/atom

### SrHI2O6
Space group C2/c (No. 15), 40 atoms in the conventional cell
Cell: a = 12.089 Å, b = 7.908 Å, c = 8.132 Å, β = 128.18 °
Sr ×4; neighbours 10 O at 2.59–3.03 Å, 1 H at 2.77 Å
H ×4; neighbours 1 Sr at 2.77 Å
I ×8; neighbours 3 O at 1.80 Å
O ×8; neighbours 1 I at 1.80 Å, 2 Sr at 2.59–2.84 Å
O ×8; neighbours 1 I at 1.81 Å, 1 Sr at 2.61 Å
O ×8; neighbours 1 I at 1.81 Å, 2 Sr at 2.67–3.03 Å
Volume 152.8 Å³ per formula unit, formation energy -0.830 eV/atom

### SrHIO
Space group Pnma (No. 62), 16 atoms in the conventional cell
Cell: a = 7.651 Å, b = 4.212 Å, c = 10.690 Å
Sr ×4; neighbours 3 O at 2.45 Å, 5 I at 3.52–3.58 Å
H ×4; neighbours 1 O at 0.96 Å
I ×4; neighbours 5 Sr at 3.52–3.58 Å
O ×4; neighbours 1 H at 0.96 Å, 3 Sr at 2.45 Å
Volume 86.1 Å³ per formula unit, formation energy -2.095 eV/atom

### ZnH16I2O16
Space group P2_1/c (No. 14), 70 atoms in the conventional cell
Cell: a = 10.705 Å, b = 5.390 Å, c = 11.847 Å, β = 112.81 °
Zn ×2; neighbours 6 O at 2.08–2.11 Å
H ×4; neighbours 1 O at 0.99 Å
H ×4; neighbours 1 O at 0.99 Å
H ×4; neighbours 1 O at 0.98 Å
H ×4; neighbours 1 O at 0.99 Å
H ×4; neighbours 1 O at 0.98 Å
H ×4; neighbours 1 O at 0.97 Å
H ×4; neighbours 1 O at 0.97 Å
H ×4; neighbours 1 O at 0.97 Å
I ×4; neighbours 6 O at 1.78–1.98 Å, 1 I at 3.08 Å
O ×4; neighbours 1 I at 1.80 Å
O ×4; neighbours 1 H at 0.99 Å, 1 I at 1.90 Å
O ×4; neighbours 1 I at 1.78 Å
O ×4; neighbours 1 H at 0.99 Å, 1 I at 1.90 Å
O ×4; neighbours 2 I at 1.95–1.98 Å
O ×4; neighbours 2 H at 0.98 Å, 1 Zn at 2.08 Å
O ×4; neighbours 2 H at 0.97 Å, 1 Zn at 2.11 Å
O ×4; neighbours 2 H at 0.97 Å, 1 Zn at 2.08 Å
Volume 315.1 Å³ per formula unit, formation energy -0.915 eV/atom

### ZnHIO4
Space group Cc (No. 9), 28 atoms in the conventional cell
Cell: a = 5.582 Å, b = 11.324 Å, c = 6.279 Å, β = 95.96 °
Zn ×4; neighbours 4 O at 1.93–2.05 Å
H ×4; neighbours 1 O at 0.97 Å
I ×4; neighbours 3 O at 1.78–1.82 Å
O ×4; neighbours 1 I at 1.81 Å, 1 Zn at 2.05 Å
O ×4; neighbours 1 I at 1.78 Å
O ×4; neighbours 1 I at 1.82 Å, 1 Zn at 1.99 Å
O ×4; neighbours 1 H at 0.97 Å, 2 Zn at 1.93–1.96 Å
Volume 98.7 Å³ per formula unit, formation energy -0.909 eV/atom

### Sr2HI2
Space group P-4m2 (No. 115), 5 atoms in the conventional cell
Cell: a = 4.391 Å, c = 7.819 Å
Sr ×2; neighbours 2 H at 2.57 Å, 6 I at 3.38–4.00 Å
H ×1; neighbours 4 Sr at 2.57 Å
I ×2; neighbours 6 Sr at 3.38–4.00 Å
Volume 150.7 Å³ per formula unit, formation energy -1.305 eV/atom